Crystal structure (calculated, machine-learned potential, ±5 kJ/mol per atom)

Er2Rh3Si5
Space group Ibam (No. 72), 40 atoms in the conventional cell
Cell: a = 9.765 Å, b = 11.530 Å, c = 5.652 Å
Er ×8 at 0.7310 0.3674 0.0000
Si ×8 at 0.0000 0.2800 0.7500
Si ×8 at 0.1599 0.6038 0.5000
Si ×4 at 0.0000 0.0000 0.7500
Rh ×8 at 0.8922 0.1407 0.0000
Rh ×4 at 0.0000 0.5000 0.2500
Volume 159.1 Å³ per formula unit, formation energy -936 kJ/mol

Crystal structures (±0.05 eV/atom)

ErRh2Si2
Space group I4/mmm (No. 139), 10 atoms in the conventional cell
Cell: a = 4.013 Å, c = 9.845 Å
Er ×2 at 0.0000 0.0000 0.0000; neighbours 10 Si at 3.08–3.73 Å, 8 Rh at 3.18 Å, 4 Er at 4.01 Å
Si ×4 at 0.0000 0.0000 0.6216; neighbours 4 Rh at 2.37 Å, 1 Si at 2.39 Å, 5 Er at 3.08–3.73 Å
Rh ×4 at 0.5000 0.0000 0.7500; neighbours 4 Si at 2.37 Å, 4 Rh at 2.84 Å, 4 Er at 3.18 Å
Volume 79.3 Å³ per formula unit, formation energy -1.129 eV/atom
Same arrangement of atoms: TmNi2Si2, ThNi2Ge2, YIr2Si2, ThPd2Ge2

ErRh3Si2
Space group Imma (No. 74), 24 atoms in the conventional cell
Cell: a = 7.087 Å, b = 9.499 Å, c = 5.487 Å
Er ×4 at 0.5000 0.2500 0.7075; neighbours 12 Rh at 3.04–3.51 Å, 6 Si at 3.13–3.26 Å, 2 Er at 3.57 Å
Si ×8 at 0.5000 0.4217 0.1935; neighbours 6 Rh at 2.38–2.43 Å, 1 Si at 2.59 Å, 3 Er at 3.13–3.26 Å
Rh ×8 at 0.2136 0.5000 0.0000; neighbours 4 Si at 2.38–2.41 Å, 5 Rh at 2.75–3.03 Å, 4 Er at 3.04–3.51 Å
Rh ×4 at 0.7500 0.7500 0.7500; neighbours 4 Si at 2.43 Å, 6 Rh at 2.75–3.54 Å, 4 Er at 3.07–3.46 Å
Volume 92.3 Å³ per formula unit, formation energy -1.065 eV/atom

ErRh3Si2
Space group P6/mmm (No. 191), 6 atoms in the conventional cell
Cell: a = 5.454 Å, c = 3.620 Å
Er ×1 at 0.0000 0.0000 0.0000; neighbours 6 Si at 3.15 Å, 12 Rh at 3.27 Å, 2 Er at 3.62 Å
Si ×2 at 0.6667 0.3333 0.0000; neighbours 6 Rh at 2.40 Å, 3 Er at 3.15 Å
Rh ×3 at 0.5000 0.0000 0.5000; neighbours 4 Si at 2.40 Å, 4 Rh at 2.73 Å, 4 Er at 3.27 Å
Volume 93.3 Å³ per formula unit, formation energy -1.010 eV/atom
Same arrangement of atoms: SmRh3Si2, YRh3Si2, LaPt3Al2

SmErRh2
Space group Fm-3m (No. 225), 16 atoms in the conventional cell
Cell: a = 6.803 Å
Sm ×4 at 0.0000 0.0000 0.5000; neighbours 8 Rh at 2.95 Å, 6 Er at 3.40 Å, 12 Sm at 4.81 Å
Er ×4 at 0.5000 0.0000 0.5000; neighbours 8 Rh at 2.95 Å, 6 Sm at 3.40 Å
Rh ×8 at 0.2500 0.7500 0.2500; neighbours 4 Er at 2.95 Å, 4 Sm at 2.95 Å, 6 Rh at 3.40 Å
Volume 78.7 Å³ per formula unit, formation energy -0.814 eV/atom
Same arrangement of atoms: MgHfNi2, TbRu2Sn, HoScRu2, YbTbRh2